Relaxed crystal structures (computed, machine-learned potential, ±0.03 eV per atom)

KAgSe
Space group P4/nmm (No. 129), 6 atoms in the conventional cell
Cell: a = 4.456 Å, c = 7.583 Å
K ×2; neighbours 5 Se at 3.28–3.34 Å
Ag ×2; neighbours 4 Se at 2.78 Å
Se ×2; neighbours 4 Ag at 2.78 Å, 5 K at 3.28–3.34 Å
Volume 75.3 Å³ per formula unit, formation energy -2.40 eV per formula unit

---

K2Ag2SnSe4
Space group P2/c (No. 13), 18 atoms in the conventional cell
Cell: a = 7.524 Å, b = 5.860 Å, c = 12.119 Å, β = 113.54 °
K ×2; neighbours 8 Se at 3.41–3.62 Å
K ×2; neighbours 8 Se at 3.32–3.60 Å
Ag ×4; neighbours 4 Se at 2.62–2.87 Å
Sn ×2; neighbours 4 Se at 2.52 Å
Se ×4; neighbours 1 Sn at 2.52 Å, 2 Ag at 2.62–2.86 Å, 4 K at 3.41–3.60 Å
Se ×4; neighbours 1 Sn at 2.53 Å, 2 Ag at 2.62–2.87 Å, 4 K at 3.32–3.62 Å
Volume 244.9 Å³ per formula unit, formation energy -6.83 eV per formula unit